Relaxed crystal structures (computed, ±6 kJ/mol per atom)

U6Fe16Si7
Space group Fm-3m (No. 225), 116 atoms in the conventional cell
Cell: a = 11.620 Å
U ×24; neighbours 8 Fe at 2.78–2.89 Å, 5 Si at 2.94–3.35 Å, 8 U at 3.48–4.73 Å
Fe ×32; neighbours 3 Si at 2.38 Å, 6 Fe at 2.50–2.53 Å, 3 U at 2.89 Å
Fe ×32; neighbours 4 Si at 2.45–2.54 Å, 6 Fe at 2.53–2.83 Å, 3 U at 2.78 Å
Si ×24; neighbours 8 Fe at 2.38–2.54 Å, 4 U at 2.94 Å
Si ×4; neighbours 8 Fe at 2.45 Å, 6 U at 3.35 Å
Volume 392.2 Å³ per formula unit, formation energy -988 kJ/mol

UFe2Si2
Space group I4/mmm (No. 139), 10 atoms in the conventional cell
Cell: a = 3.952 Å, c = 9.347 Å
U ×2; neighbours 10 Si at 3.04–3.47 Å, 8 Fe at 3.06 Å, 4 U at 3.95 Å
Fe ×4; neighbours 4 Si at 2.28 Å, 4 Fe at 2.79 Å, 4 U at 3.06 Å
Si ×4; neighbours 4 Fe at 2.28 Å, 1 Si at 2.41 Å, 5 U at 3.04–3.47 Å
Volume 73.0 Å³ per formula unit, formation energy -266 kJ/mol

UFe5Si3
Space group P4/mmm (No. 123), 9 atoms in the conventional cell
Cell: a = 3.911 Å, c = 7.607 Å
U ×1; neighbours 10 Si at 3.01–3.80 Å, 8 Fe at 3.08 Å, 4 U at 3.91 Å
Fe ×4; neighbours 4 Si at 2.29–2.42 Å, 7 Fe at 2.42–2.84 Å, 2 U at 3.08 Å
Fe ×1; neighbours 8 Fe at 2.42 Å, 6 Si at 2.62–2.77 Å
Si ×2; neighbours 5 Fe at 2.29–2.62 Å, 1 Si at 2.37 Å, 4 U at 3.01 Å
Si ×1; neighbours 12 Fe at 2.42–2.77 Å, 2 U at 3.80 Å
Volume 116.3 Å³ per formula unit, formation energy -350 kJ/mol

U2Fe3Si
Space group P6_3/mmc (No. 194), 12 atoms in the conventional cell
Cell: a = 5.155 Å, c = 7.563 Å
U ×4; neighbours 11 U at 2.72–4.84 Å, 9 Fe at 2.84–2.92 Å, 3 Si at 3.02 Å
Fe ×6; neighbours 2 Si at 2.41 Å, 4 Fe at 2.56–2.60 Å, 6 U at 2.84–2.92 Å
Si ×2; neighbours 6 Fe at 2.41 Å, 6 U at 3.02 Å
Volume 87.0 Å³ per formula unit, formation energy -195 kJ/mol

Relaxed crystal structures (±0.05 eV per atom)

WFeSi
Space group F-43m (No. 216), 12 atoms in the conventional cell
Cell: a = 5.526 Å
Fe ×4 at 0.2500 0.7500 0.7500; neighbours 4 Si at 2.39 Å, 4 W at 2.39 Å
Si ×4 at 0.0000 0.0000 0.0000; neighbours 4 Fe at 2.39 Å, 6 W at 2.76 Å
W ×4 at 0.5000 0.5000 0.5000; neighbours 4 Fe at 2.39 Å, 6 Si at 2.76 Å, 12 W at 3.91 Å
Volume 42.2 Å³ per formula unit, formation energy -0.44 eV per formula unit

---

YFe4Si2
Space group P4_2/mnm (No. 136), 14 atoms in the conventional cell
Cell: a = 7.114 Å, c = 3.769 Å
Y ×2 at 0.0000 0.0000 0.0000; neighbours 6 Si at 2.84–2.89 Å, 12 Fe at 3.12–3.19 Å, 2 Y at 3.77 Å
Fe ×8 at 0.0880 0.6499 0.5000; neighbours 3 Si at 2.37–2.39 Å, 6 Fe at 2.47–2.64 Å, 3 Y at 3.12–3.19 Å
Si ×4 at 0.2178 0.2178 0.5000; neighbours 6 Fe at 2.37–2.39 Å, 3 Y at 2.84–2.89 Å
Volume 95.4 Å³ per formula unit, formation energy -2.86 eV per formula unit

---

Y3Fe2Si3
Space group Cmcm (No. 63), 32 atoms in the conventional cell
Cell: a = 4.078 Å, b = 10.530 Å, c = 13.641 Å
Y ×4 at 0.5000 0.3627 0.7500; neighbours 5 Si at 2.86–3.26 Å, 4 Fe at 3.19 Å, 8 Y at 3.53–4.08 Å
Y ×8 at 0.5000 0.0791 0.6123; neighbours 7 Si at 2.94–3.29 Å, 4 Fe at 3.00–3.13 Å, 7 Y at 3.49–4.08 Å
Fe ×8 at 0.5000 0.2149 0.0808; neighbours 4 Si at 2.33–2.60 Å, 6 Y at 3.00–3.19 Å, 2 Fe at 3.09 Å
Si ×4 at 0.0000 0.1722 0.7500; neighbours 2 Fe at 2.60 Å, 7 Y at 2.86–3.26 Å
Si ×8 at 0.5000 0.3772 0.5398; neighbours 3 Fe at 2.33–2.37 Å, 6 Y at 2.87–3.29 Å
Volume 146.4 Å³ per formula unit, formation energy -5.66 eV per formula unit

---

Y2Fe4Si9
Space group P-3m1 (No. 164), 15 atoms in the conventional cell
Cell: a = 3.949 Å, c = 15.944 Å
Y ×2 at 0.6667 0.3333 0.2418; neighbours 8 Si at 2.87–3.17 Å, 6 Fe at 3.19–3.52 Å, 6 Y at 3.95 Å
Fe ×2 at 0.6667 0.3333 0.5900; neighbours 10 Si at 2.31–2.69 Å, 3 Y at 3.52 Å
Fe ×2 at 0.3333 0.6667 0.1018; neighbours 7 Si at 2.31–2.46 Å, 3 Y at 3.19 Å
Si ×2 at 0.0000 0.0000 0.6494; neighbours 4 Si at 2.38–2.64 Å, 3 Fe at 2.47 Å, 3 Y at 2.87 Å
Si ×2 at 0.0000 0.0000 0.1268; neighbours 3 Fe at 2.31 Å, 3 Si at 2.64 Å, 3 Y at 2.92 Å
Si ×2 at 0.6667 0.3333 0.4339; neighbours 4 Fe at 2.31–2.49 Å, 6 Si at 2.51–2.64 Å, 1 Y at 3.06 Å
Si ×2 at 0.3333 0.6667 0.9568; neighbours 4 Fe at 2.31–2.46 Å, 3 Si at 2.64 Å, 1 Y at 3.17 Å
Si ×1 at 0.0000 0.0000 0.5000; neighbours 8 Si at 2.38–2.51 Å, 6 Fe at 2.69 Å
Volume 215.3 Å³ per formula unit, formation energy -3.66 eV per formula unit

---

Y2FeSi4
Space group Amm2 (No. 38), 14 atoms in the conventional cell
Cell: a = 3.949 Å, b = 4.085 Å, c = 15.279 Å
Y ×2 at 0.5000 0.5000 0.3958; neighbours 10 Si at 2.91–3.04 Å, 1 Fe at 3.12 Å, 6 Y at 3.70–4.08 Å
Y ×2 at 0.0000 0.0000 0.1004; neighbours 10 Si at 2.97–3.17 Å, 4 Fe at 3.17 Å, 6 Y at 3.70–4.08 Å
Fe ×2 at 0.5000 0.5000 0.1919; neighbours 5 Si at 2.21–2.28 Å, 5 Y at 3.12–3.17 Å
Si ×2 at 0.5000 0.5000 0.0429; neighbours 1 Fe at 2.28 Å, 2 Si at 2.51 Å, 6 Y at 2.97–3.04 Å
Si ×2 at 0.0000 0.0000 0.4418; neighbours 2 Si at 2.51 Å, 6 Y at 2.93–3.17 Å
Si ×2 at 0.5000 0.0000 0.2552; neighbours 2 Fe at 2.26 Å, 4 Y at 2.96–3.08 Å
Si ×2 at 0.0000 0.5000 0.2561; neighbours 2 Fe at 2.21 Å, 4 Y at 2.91–3.14 Å
Volume 123.2 Å³ per formula unit, formation energy -4.28 eV per formula unit

---

Y2Fe3Si5
Space group P4/mnc (No. 128), 40 atoms in the conventional cell
Cell: a = 10.364 Å, c = 5.467 Å
Y ×8 at 0.0699 0.2365 0.5000; neighbours 9 Si at 2.75–3.04 Å, 7 Fe at 3.07–3.52 Å, 4 Y at 3.61–3.94 Å
Fe ×8 at 0.3770 0.3554 0.5000; neighbours 6 Si at 2.35–2.41 Å, 2 Fe at 2.78 Å, 5 Y at 3.07–3.52 Å
Fe ×4 at 0.0000 0.5000 0.2500; neighbours 6 Si at 2.32–2.60 Å, 2 Fe at 2.73 Å, 4 Y at 3.14 Å
Si ×8 at 0.1771 0.6771 0.2500; neighbours 3 Fe at 2.37–2.60 Å, 2 Si at 2.47 Å, 4 Y at 3.02–3.04 Å
Si ×4 at 0.0000 0.0000 0.2339; neighbours 4 Fe at 2.35 Å, 1 Si at 2.56 Å, 4 Y at 2.94 Å
Si ×8 at 0.1800 0.4783 0.5000; neighbours 4 Fe at 2.32–2.41 Å, 2 Si at 2.47 Å, 3 Y at 2.75–2.91 Å
Volume 146.8 Å³ per formula unit, formation energy -6.56 eV per formula unit